Relaxed crystal structures (computed, from a machine-learned potential, ±1.2 kcal/mol per atom)

### Pr3Au
Space group I4/mmm (No. 139), 8 atoms in the conventional cell
Cell: a = 4.621 Å, c = 10.065 Å
Pr ×4 at 0.5000 0.0000 0.7500; neighbours 14 Pr at 3.27–5.03 Å, 4 Au at 3.42 Å
Pr ×2 at 0.5000 0.5000 0.0000; neighbours 4 Au at 3.27 Å, 12 Pr at 3.42–4.62 Å
Au ×2 at 0.0000 0.0000 0.0000; neighbours 12 Pr at 3.27–3.42 Å
Volume 107.5 Å³ per formula unit, formation energy −21 kcal/mol

### Pr14Au51
Space group P-6 (No. 174), 65 atoms in the conventional cell
Cell: a = 12.692 Å, c = 9.272 Å
Pr ×3 at 0.1327 0.4728 0.0000; neighbours 14 Au at 3.08–3.35 Å, 3 Pr at 4.03–4.34 Å
Pr ×3 at 0.1969 0.1925 0.0000; neighbours 14 Au at 3.07–3.31 Å, 3 Pr at 4.03–4.28 Å
Pr ×3 at 0.7796 0.7136 0.5000; neighbours 15 Au at 3.07–3.91 Å, 3 Pr at 4.39–4.92 Å
Pr ×3 at 0.5502 0.9320 0.5000; neighbours 16 Au at 2.95–4.17 Å, 3 Pr at 4.39–4.92 Å
Pr ×2 at 0.6667 0.3333 0.8031; neighbours 15 Au at 3.08–3.30 Å, 1 Pr at 3.65 Å
Au ×3 at 0.7264 0.5703 0.0000; neighbours 8 Au at 2.73–2.91 Å, 4 Pr at 3.21–3.27 Å
Au ×3 at 0.6058 0.0925 0.0000; neighbours 8 Au at 2.73–2.92 Å, 4 Pr at 3.15–3.30 Å
Au ×6 at 0.1585 0.4477 0.6525; neighbours 7 Au at 2.76–3.01 Å, 4 Pr at 3.16–3.27 Å
Au ×6 at 0.1682 0.2183 0.6511; neighbours 7 Au at 2.78–3.03 Å, 4 Pr at 3.16–3.30 Å
Au ×1 at 0.3333 0.6667 0.5000; neighbours 8 Au at 2.78–2.91 Å, 3 Pr at 3.11 Å
Au ×1 at 0.0000 0.0000 0.5000; neighbours 8 Au at 2.78–2.88 Å, 3 Pr at 3.30 Å
Au ×6 at 0.7726 0.7715 0.8331; neighbours 7 Au at 2.78–3.09 Å, 4 Pr at 3.07–3.19 Å
Au ×6 at 0.5613 0.8902 0.8349; neighbours 7 Au at 2.79–3.12 Å, 4 Pr at 3.08–3.17 Å
Au ×6 at 0.8640 0.6031 0.7368; neighbours 8 Au at 2.79–3.06 Å, 4 Pr at 3.07–3.33 Å
Au ×6 at 0.4747 0.0686 0.7325; neighbours 8 Au at 2.76–3.12 Å, 4 Pr at 3.08–3.35 Å
Au ×2 at 0.3333 0.6667 0.7995; neighbours 7 Au at 2.78–2.89 Å, 6 Pr at 3.12–4.17 Å
Au ×2 at 0.0000 0.0000 0.7993; neighbours 7 Au at 2.78–2.91 Å, 3 Pr at 3.09 Å
Au ×3 at 0.8047 0.4424 0.5000; neighbours 6 Au at 2.77–2.86 Å, 5 Pr at 2.95–3.91 Å
Volume 1293.6 Å³ per formula unit, formation energy −922 kcal/mol

### PrAu
Space group Cmcm (No. 63), 8 atoms in the conventional cell
Cell: a = 3.860 Å, b = 11.231 Å, c = 4.702 Å
Pr ×4 at 0.0000 0.6387 0.7500; neighbours 7 Au at 3.10–3.16 Å, 10 Pr at 3.86–4.70 Å
Au ×4 at 0.0000 0.9161 0.7500; neighbours 2 Au at 3.01 Å, 7 Pr at 3.10–3.16 Å
Volume 51.0 Å³ per formula unit, formation energy −36 kcal/mol

### PrAu
Space group Pm-3m (No. 221), 2 atoms in the conventional cell
Cell: a = 3.664 Å
Pr ×1 at 0.0000 0.0000 0.0000; neighbours 8 Au at 3.17 Å, 6 Pr at 3.66 Å
Au ×1 at 0.5000 0.5000 0.5000; neighbours 8 Pr at 3.17 Å
Volume 49.2 Å³ per formula unit, formation energy −34 kcal/mol

### Pr2Au3Sb
Space group Pmm2 (No. 25), 6 atoms in the conventional cell
Cell: a = 3.668 Å, b = 4.634 Å, c = 8.233 Å
Pr ×1 at 0.5000 0.0000 0.9838; neighbours 10 Au at 3.19–3.31 Å, 2 Sb at 3.41 Å, 8 Pr at 3.67–4.96 Å
Pr ×1 at 0.5000 0.5000 0.5171; neighbours 8 Au at 3.20–3.44 Å, 4 Sb at 3.32 Å, 8 Pr at 3.67–4.96 Å
Sb ×1 at 0.0000 0.0000 0.3328; neighbours 3 Au at 2.70–2.75 Å, 6 Pr at 3.32–3.41 Å
Au ×1 at 0.0000 0.5000 0.8361; neighbours 3 Au at 2.70 Å, 6 Pr at 3.20 Å
Au ×1 at 0.0000 0.5000 0.1639; neighbours 1 Au at 2.70 Å, 2 Sb at 2.70 Å, 6 Pr at 3.31–3.44 Å
Au ×1 at 0.0000 0.0000 0.6664; neighbours 2 Au at 2.71 Å, 1 Sb at 2.75 Å, 6 Pr at 3.19 Å
Volume 139.9 Å³ per formula unit, formation energy −118 kcal/mol

### Pr2AuSb3
Space group C2 (No. 5), 12 atoms in the conventional cell
Cell: a = 5.040 Å, b = 23.842 Å, c = 3.374 Å, β = 126.39 °
Pr ×2 at 0.5000 0.4526 0.5000; neighbours 8 Sb at 3.23–3.50 Å, 1 Au at 3.23 Å, 7 Pr at 3.37–5.04 Å
Pr ×2 at 0.0000 0.1253 0.5000; neighbours 8 Sb at 3.16–3.47 Å, 7 Pr at 3.37–5.04 Å
Sb ×2 at 0.5000 0.2056 0.5000; neighbours 1 Au at 2.65 Å, 4 Pr at 3.16–3.36 Å
Sb ×2 at 0.0000 0.3626 0.5000; neighbours 4 Au at 2.74–2.97 Å, 4 Pr at 3.31–3.50 Å
Sb ×2 at 0.0000 0.5375 0.5000; neighbours 8 Pr at 3.23–3.47 Å
Au ×2 at 0.5000 0.3169 0.5000; neighbours 5 Sb at 2.65–2.97 Å, 1 Pr at 3.23 Å, 2 Au at 3.37 Å
Volume 163.2 Å³ per formula unit, formation energy −93 kcal/mol


Relaxed crystal structure

### PrAu2Si2
Space group I4/mmm (No. 139), 10 atoms in the conventional cell
Cell: a = 4.276 Å, c = 10.169 Å
Pr ×2; neighbours 10 Si at 3.24–3.92 Å, 8 Au at 3.32 Å, 4 Pr at 4.28 Å
Si ×4; neighbours 1 Si at 2.33 Å, 4 Au at 2.54 Å, 5 Pr at 3.24–3.92 Å
Au ×4; neighbours 4 Si at 2.54 Å, 4 Au at 3.02 Å, 4 Pr at 3.32 Å
Volume 93.0 Å³ per formula unit, formation energy -73 kcal/mol
Same arrangement of atoms: LuRu2Si2, SrPd2Ge2, YNi2Ge2, NdIr2Si2